# Relaxed crystal structures (computed, ±0.7 kcal/mol per atom)

### Ag2Cr3NbS8
Space group P1 (No. 1), 28 atoms in the conventional cell
Cell: a = 6.244 Å, b = 6.996 Å, c = 12.090 Å, α = 76.23 °, β = 79.39 °, γ = 89.74 °
Nb ×1 at 0.0524 0.3109 0.2595
Nb ×1 at 0.6769 0.4543 0.5887
Cr ×1 at 0.2076 0.5435 0.7532
Cr ×1 at 0.1035 0.9399 0.0055
Cr ×1 at 0.6198 0.1932 0.9893
Cr ×1 at 0.5149 0.5962 0.2491
Cr ×1 at 0.5252 0.0846 0.2519
Cr ×1 at 0.6902 0.8146 0.7580
Ag ×1 at 0.1884 0.0238 0.6986
Ag ×1 at 0.9901 0.7674 0.4236
Ag ×1 at 0.1713 0.4616 0.9971
Ag ×1 at 0.5776 0.6669 0.9993
S ×1 at 0.9956 0.7616 0.8732
S ×1 at 0.7224 0.3778 0.1330
S ×1 at 0.9837 0.2321 0.8901
S ×1 at 0.7293 0.9043 0.1262
S ×1 at 0.3803 0.7903 0.3706
S ×1 at 0.8039 0.1527 0.6390
S ×1 at 0.3197 0.2909 0.3692
S ×1 at 0.9392 0.6631 0.6408
S ×1 at 0.4656 0.7841 0.6278
S ×1 at 0.7972 0.0695 0.3650
S ×1 at 0.3124 0.3649 0.6139
S ×1 at 0.7822 0.5103 0.3773
S ×1 at 0.2572 0.1259 0.1250
S ×1 at 0.4602 0.9967 0.8865
S ×1 at 0.1969 0.6478 0.1535
S ×1 at 0.5363 0.4710 0.8350
Volume 251.9 Å³ per formula unit, formation energy -199 kcal/mol

### Ag2Cr3NbS8
Space group Pc (No. 7), 56 atoms in the conventional cell
Cell: a = 12.223 Å, b = 7.162 Å, c = 11.725 Å, β = 91.22 °
Nb ×2 at 0.8255 0.5139 0.9141
Nb ×2 at 0.1775 0.0667 0.8620
Cr ×2 at 0.3001 0.4094 0.1215
Cr ×2 at 0.6594 0.8469 0.1290
Cr ×2 at 0.0347 0.1894 0.1559
Cr ×2 at 0.5555 0.8740 0.8320
Cr ×2 at 0.0375 0.6948 0.1497
Cr ×2 at 0.5253 0.3979 0.8603
Ag ×2 at 0.4061 0.8690 0.0282
Ag ×2 at 0.8273 0.9692 0.9131
Ag ×2 at 0.6660 0.3730 0.1096
Ag ×2 at 0.1814 0.5274 0.8653
S ×2 at 0.1124 0.4333 0.0514
S ×2 at 0.6331 0.6307 0.9609
S ×2 at 0.8526 0.7351 0.0640
S ×2 at 0.3161 0.1633 0.9863
S ×2 at 0.0796 0.9513 0.0286
S ×2 at 0.5892 0.0693 0.9855
S ×2 at 0.8710 0.2641 0.0249
S ×2 at 0.3759 0.5534 0.9645
S ×2 at 0.4747 0.3764 0.2201
S ×2 at 0.9675 0.5564 0.7797
S ×2 at 0.4895 0.8617 0.2309
S ×2 at 0.9901 0.0702 0.7787
S ×2 at 0.2242 0.7067 0.2154
S ×2 at 0.7002 0.3724 0.7788
S ×2 at 0.2153 0.1845 0.2504
S ×2 at 0.7182 0.9041 0.7392
Volume 256.6 Å³ per formula unit, formation energy -184 kcal/mol

### Ag2Cr3NbS8
Space group P2_1 (No. 4), 56 atoms in the conventional cell
Cell: a = 7.102 Å, b = 12.110 Å, c = 11.595 Å, β = 94.35 °
Nb ×2 at 0.4726 0.3191 0.3998
Nb ×2 at 0.9903 0.1560 0.1177
Cr ×2 at 0.3033 0.8020 0.1138
Cr ×2 at 0.8066 0.6647 0.3617
Cr ×2 at 0.1879 0.0394 0.3589
Cr ×2 at 0.0537 0.5283 0.1424
Cr ×2 at 0.6794 0.0328 0.3636
Cr ×2 at 0.5510 0.5277 0.1302
Ag ×2 at 0.0253 0.3818 0.4035
Ag ×2 at 0.7917 0.8381 0.1063
Ag ×2 at 0.3088 0.7077 0.3785
Ag ×2 at 0.4184 0.1930 0.1354
S ×2 at 0.4345 0.1221 0.4810
S ×2 at 0.2822 0.6170 0.0214
S ×2 at 0.7287 0.8462 0.4413
S ×2 at 0.9561 0.3417 0.0438
S ×2 at 0.9645 0.0972 0.4901
S ×2 at 0.8055 0.5766 0.0026
S ×2 at 0.2715 0.8834 0.4843
S ×2 at 0.5002 0.3633 0.0242
S ×2 at 0.3427 0.4649 0.2677
S ×2 at 0.4091 0.9735 0.2326
S ×2 at 0.8112 0.4918 0.2625
S ×2 at 0.9131 0.9923 0.2342
S ×2 at 0.6802 0.2138 0.2879
S ×2 at 0.5622 0.7040 0.2153
S ×2 at 0.1617 0.2220 0.2813
S ×2 at 0.0453 0.7056 0.2274
Volume 248.6 Å³ per formula unit, formation energy -191 kcal/mol

### Ag2Cr3NbS8
Space group P-1 (No. 2), 28 atoms in the conventional cell
Cell: a = 3.482 Å, b = 11.801 Å, c = 12.008 Å, α = 89.37 °, β = 89.32 °, γ = 88.44 °
Nb ×2 at 0.6743 0.1626 0.7131
Cr ×2 at 0.7442 0.1049 0.0805
Cr ×2 at 0.2547 0.4027 0.5767
Cr ×2 at 0.2271 0.3357 0.2090
Ag ×2 at 0.2425 0.1369 0.4070
Ag ×2 at 0.7664 0.3882 0.9307
S ×2 at 0.2522 0.0535 0.6174
S ×2 at 0.7152 0.4482 0.1357
S ×2 at 0.7500 0.0387 0.8805
S ×2 at 0.2530 0.4624 0.3846
S ×2 at 0.7334 0.1990 0.2547
S ×2 at 0.2099 0.3020 0.7623
S ×2 at 0.2340 0.2322 0.0394
S ×2 at 0.7705 0.2721 0.5350
Volume 246.6 Å³ per formula unit, formation energy -218 kcal/mol

### Ag2Cr3NbS8
Space group P1 (No. 1), 28 atoms in the conventional cell
Cell: a = 6.429 Å, b = 7.557 Å, c = 12.168 Å, α = 80.90 °, β = 84.39 °, γ = 89.78 °
Nb ×1 at 0.1499 0.7132 0.6924
Nb ×1 at 0.8000 0.0969 0.0046
Cr ×1 at 0.8374 0.2860 0.3047
Cr ×1 at 0.2484 0.8827 0.0040
Cr ×1 at 0.3569 0.5387 0.2944
Cr ×1 at 0.6745 0.4462 0.7030
Cr ×1 at 0.3518 0.0517 0.2998
Cr ×1 at 0.6252 0.9385 0.7030
Ag ×1 at 0.1138 0.2673 0.6745
Ag ×1 at 0.8677 0.8007 0.3318
Ag ×1 at 0.2520 0.3638 0.0009
Ag ×1 at 0.7389 0.6250 0.9997
S ×1 at 0.1254 0.6750 0.8823
S ×1 at 0.8646 0.3257 0.1185
S ×1 at 0.1032 0.1284 0.8851
S ×1 at 0.9163 0.8480 0.1162
S ×1 at 0.2344 0.7741 0.3718
S ×1 at 0.7678 0.2094 0.6270
S ×1 at 0.1668 0.2818 0.3674
S ×1 at 0.8249 0.7225 0.6179
S ×1 at 0.3030 0.9802 0.6256
S ×1 at 0.6472 0.0481 0.3833
S ×1 at 0.3692 0.5054 0.6225
S ×1 at 0.6646 0.5109 0.3658
S ×1 at 0.4150 0.0700 0.1113
S ×1 at 0.5814 0.9248 0.8939
S ×1 at 0.3662 0.6141 0.1121
S ×1 at 0.6335 0.3710 0.8864
Volume 290.5 Å³ per formula unit, formation energy -157 kcal/mol

### Ag2Cr3NbS8
Space group P1 (No. 1), 28 atoms in the conventional cell
Cell: a = 5.971 Å, b = 6.872 Å, c = 13.868 Å, α = 76.27 °, β = 89.32 °, γ = 89.99 °
Nb ×1 at 0.4852 0.0285 0.4962
Nb ×1 at 0.6336 0.9819 0.9968
Cr ×1 at 0.9360 0.2572 0.5053
Cr ×1 at 0.0844 0.2530 0.0036
Cr ×1 at 0.9274 0.7625 0.5032
Cr ×1 at 0.0940 0.7585 0.0018
Cr ×1 at 0.5913 0.5099 0.0046
Cr ×1 at 0.4307 0.5080 0.5028
Ag ×1 at 0.4191 0.4064 0.7319
Ag ×1 at 0.1438 0.6549 0.2345
Ag ×1 at 0.0700 0.1461 0.2313
Ag ×1 at 0.9540 0.6075 0.7334
S ×1 at 0.1080 0.0561 0.4085
S ×1 at 0.2532 0.4597 0.1011
S ×1 at 0.7627 0.4599 0.6020
S ×1 at 0.9427 0.0588 0.8907
S ×1 at 0.7710 0.9615 0.6139
S ×1 at 0.9252 0.5509 0.9089
S ×1 at 0.0961 0.5552 0.4097
S ×1 at 0.2637 0.9586 0.1007
S ×1 at 0.2625 0.2067 0.6035
S ×1 at 0.4276 0.3028 0.9101
S ×1 at 0.6025 0.8053 0.3979
S ×1 at 0.7625 0.6993 0.1125
S ×1 at 0.6161 0.3232 0.3925
S ×1 at 0.7476 0.2080 0.1042
S ×1 at 0.2660 0.7158 0.5997
S ×1 at 0.4229 0.8036 0.8988
Volume 276.4 Å³ per formula unit, formation energy -247 kcal/mol

### Ag2Cr3NbS8
Space group P1 (No. 1), 28 atoms in the conventional cell
Cell: a = 5.948 Å, b = 6.898 Å, c = 13.415 Å, α = 76.85 °, β = 89.88 °, γ = 90.00 °
Nb ×1 at 0.5355 0.4643 0.7501
Nb ×1 at 0.4629 0.4688 0.2502
Cr ×1 at 0.9942 0.2360 0.7496
Cr ×1 at 0.0017 0.7356 0.2501
Cr ×1 at 0.9983 0.7323 0.7497
Cr ×1 at 0.0057 0.2390 0.2499
Cr ×1 at 0.4869 0.9890 0.7513
Cr ×1 at 0.5131 0.9918 0.2517
Ag ×1 at 0.5929 0.0004 0.0010
Ag ×1 at 0.4114 0.0002 0.5009
Ag ×1 at 0.9549 0.6859 0.4933
Ag ×1 at 0.0441 0.6797 0.9925
S ×1 at 0.1646 0.5268 0.6497
S ×1 at 0.1605 0.4325 0.3639
S ×1 at 0.8266 0.9432 0.8496
S ×1 at 0.8471 0.0325 0.1498
S ×1 at 0.8380 0.4293 0.8635
S ×1 at 0.8362 0.5299 0.1503
S ×1 at 0.1537 0.0294 0.6495
S ×1 at 0.1724 0.9462 0.3501
S ×1 at 0.3203 0.1912 0.8567
S ×1 at 0.3412 0.7880 0.1455
S ×1 at 0.6591 0.7845 0.6456
S ×1 at 0.6784 0.1950 0.3565
S ×1 at 0.6697 0.2793 0.6371
S ×1 at 0.6673 0.6949 0.3524
S ×1 at 0.3320 0.6920 0.8520
S ×1 at 0.3315 0.2823 0.1375
Volume 268.0 Å³ per formula unit, formation energy -244 kcal/mol

### Ag2Cr2O7
Space group P-1 (No. 2), 22 atoms in the conventional cell
Cell: a = 6.469 Å, b = 6.887 Å, c = 7.091 Å, α = 91.32 °, β = 110.50 °, γ = 96.40 °
Cr ×2 at 0.7967 0.1529 0.6897
Cr ×2 at 0.7596 0.6604 0.9813
Ag ×2 at 0.2664 0.3645 0.5468
Ag ×2 at 0.2453 0.8465 0.8137
O ×2 at 0.5389 0.1290 0.6683
O ×2 at 0.8823 0.9429 0.6659
O ×2 at 0.8468 0.2975 0.5255
O ×2 at 0.6337 0.8487 0.9974
O ×2 at 0.0480 0.7464 0.0589
O ×2 at 0.3300 0.4375 0.2473
O ×2 at 0.2688 0.4966 0.8579
Volume 146.7 Å³ per formula unit, formation energy -320 kcal/mol